Relaxed crystal structure (calculated, from a machine-learned potential, ±3 kJ/mol per atom)

Na6Ni2C4AsO16
Space group C2/c (No. 15), 116 atoms in the conventional cell
Cell: a = 13.798 Å, b = 13.869 Å, c = 9.647 Å, β = 134.17 °
Na ×8 at 0.2260 0.6244 0.6913; neighbours 6 O at 2.33–2.69 Å
Na ×8 at 0.7680 0.6301 0.2275; neighbours 6 O at 2.33–2.68 Å
Na ×4 at 0.0000 0.1558 0.7500; neighbours 6 O at 2.34–2.49 Å
Na ×4 at 0.0000 0.6029 0.7500; neighbours 8 O at 2.29–3.05 Å
Ni ×4 at 0.7500 0.7500 0.5000; neighbours 6 O at 2.05–2.08 Å
Ni ×4 at 0.0000 0.0000 0.5000; neighbours 6 O at 2.06 Å
As ×4 at 0.0000 0.3707 0.7500; neighbours 4 O at 1.65–1.71 Å
C ×8 at 0.9978 0.2179 0.0621; neighbours 3 O at 1.28 Å
C ×8 at 0.8189 0.9643 0.5705; neighbours 3 O at 1.28 Å
O ×8 at 0.0040 0.4571 0.6276; neighbours 1 As at 1.71 Å, 3 Na at 2.36–2.69 Å
O ×8 at 0.6395 0.8050 0.8936; neighbours 1 As at 1.65 Å, 3 Na at 2.42–2.49 Å
O ×8 at 0.2516 0.1058 0.5475; neighbours 1 C at 1.28 Å, 1 Ni at 2.05 Å, 2 Na at 2.33–2.50 Å
O ×8 at 0.9578 0.1460 0.9493; neighbours 1 C at 1.28 Å, 1 Ni at 2.07 Å, 2 Na at 2.33–2.37 Å
O ×8 at 0.1245 0.2346 0.2038; neighbours 1 C at 1.28 Å, 1 Ni at 2.08 Å, 3 Na at 2.33–3.05 Å
O ×8 at 0.1714 0.9775 0.7883; neighbours 1 C at 1.29 Å, 1 Ni at 2.06 Å, 2 Na at 2.33–2.41 Å
O ×8 at 0.9102 0.2768 0.0261; neighbours 1 C at 1.29 Å, 1 Ni at 2.08 Å, 2 Na at 2.29–2.44 Å
O ×8 at 0.8751 0.0243 0.5430; neighbours 1 C at 1.29 Å, 1 Ni at 2.06 Å, 2 Na at 2.34–2.38 Å
Volume 331.0 Å³ per formula unit, formation energy -4764 kJ/mol